# Z3Ru4Al12 in P6_3/mmc (No. 194): Z = Pr, Nd, Sm, Tb, Dy, Ho, Er and Tm (calculated, ±0.05 eV/atom)

Pr3Ru4Al12: a 8.847 Å; c 9.593 Å; Z–Al distance 2.94 Å; formation energy -0.666 eV/atom. Nd3Ru4Al12: a 8.831 Å; c 9.577 Å; Z–Al distance 2.93 Å; formation energy -0.667 eV/atom. Sm3Ru4Al12: a 8.800 Å; c 9.544 Å; Z–Al distance 2.93 Å; formation energy -0.674 eV/atom. Tb3Ru4Al12: a 8.756 Å; c 9.509 Å; Z–Al distance 2.92 Å; formation energy -0.682 eV/atom. Dy3Ru4Al12: a 8.742 Å; c 9.494 Å; Z–Al distance 2.92 Å; formation energy -0.681 eV/atom. Ho3Ru4Al12: a 8.732 Å; c 9.481 Å; Z–Al distance 2.92 Å; formation energy -0.681 eV/atom. Er3Ru4Al12: a 8.718 Å; c 9.474 Å; Z–Al distance 2.91 Å; formation energy -0.677 eV/atom. Tm3Ru4Al12: a 8.711 Å; c 9.464 Å; Z–Al distance 2.92 Å; formation energy -0.669 eV/atom.

# R3S4 in I-43d (No. 220): R = Ce, Pr, Sm, Gd and Dy (±0.7 kcal/mol per atom)

| compound | a (Å) | volume per formula unit (Å³) | formation energy from the elements (kcal/mol) |
| --- | --- | --- | --- |
| Ce3S4 | 8.541 | 155.8 | -392 |
| Pr3S4 | 8.496 | 153.3 | -389 |
| Sm3S4 | 8.427 | 149.6 | -396 |
| Gd3S4 | 8.304 | 143.2 | -382 |
| Dy3S4 | 8.255 | 140.6 | -383 |

# J3Se4 in I-43d (No. 220): J = La, Ce, Pr and Tb (±3 kJ/mol per atom)

| compound | a (Å) | volume per formula unit (Å³) | J–Se distance (Å) | energy of formation (kJ/mol) |
| --- | --- | --- | --- | --- |
| La3Se4 | 9.003 | 182.4 | 3.05 | -1532 |
| Ce3Se4 | 8.886 | 175.4 | 3.01 | -1507 |
| Pr3Se4 | 8.834 | 172.3 | 2.98 | -1500 |
| Tb3Se4 | 8.620 | 160.1 | 2.89 | -1446 |

# Q3Si2S8Br in C2/c (No. 15): Q = La, Ce, Pr, Nd, Sm and Gd

compound: La3Si2S8Br, Ce3Si2S8Br, Pr3Si2S8Br, Nd3Si2S8Br, Sm3Si2S8Br, Gd3Si2S8Br
a (Å): 15.708, 15.588, 15.511, 15.478, 15.413, 15.427
b (Å): 7.817, 7.735, 7.688, 7.646, 7.582, 7.498
c (Å): 10.937, 10.872, 10.838, 10.803, 10.746, 10.691
β (°): 97.1, 97.3, 97.3, 97.2, 97.6, 99.1
volume per formula unit (Å³): 333.2, 325.1, 320.5, 317.1, 311.2, 305.3
Q–S distance (Å): 2.90, 2.87, 2.86, 2.84, 2.83, 2.82
energy of formation (kJ/mol): -2473, -2425, -2380, -2370, -2328, -2300

# G3Si6N11 in P4bm (No. 100): G = La, Ce, Pr, Nd and Sm (±0.05 eV/atom)

| compound | a (Å) | c (Å) | energy of formation (eV/atom) |
| --- | --- | --- | --- |
| La3Si6N11 | 10.161 | 4.828 | −1.458 |
| Ce3Si6N11 | 10.093 | 4.827 | −1.463 |
| Pr3Si6N11 | 10.061 | 4.825 | −1.452 |
| Nd3Si6N11 | 10.028 | 4.826 | −1.457 |
| Sm3Si6N11 | 9.972 | 4.827 | −1.454 |

# E3SnN in Pm-3m (No. 221): E = La, Ce, Pr, Nd and Sm (±5 kJ/mol per atom)

compound  a (Å)  formation energy (kJ/mol)
La3SnN    5.079  -504
Ce3SnN    4.973  -533
Pr3SnN    4.955  -540
Nd3SnN    4.923  -546
Sm3SnN    4.869  -562